## Crystal structures (calculated, ±0.03 eV/atom)

### Cr3Se2ClO8
Space group P-1 (No. 2), 28 atoms in the conventional cell
Cell: a = 6.340 Å, b = 7.584 Å, c = 9.342 Å, α = 109.42 °, β = 90.48 °, γ = 90.26 °
Cr ×1 at 0.5000 0.5000 0.0000; neighbours 4 O at 1.95 Å, 2 Cl at 2.43 Å
Cr ×1 at 0.5000 0.0000 0.5000; neighbours 4 O at 1.85–1.91 Å
Cr ×1 at 0.0000 0.5000 0.0000; neighbours 4 O at 1.95 Å, 2 Cl at 2.43 Å
Cr ×2 at 0.2517 0.6124 0.3239; neighbours 4 O at 1.80–1.97 Å
Cr ×1 at 0.0000 0.0000 0.5000; neighbours 4 O at 1.83–1.93 Å
Se ×2 at 0.2495 0.1876 0.1040; neighbours 3 O at 1.70 Å
Se ×2 at 0.2484 0.7927 0.6945; neighbours 3 O at 1.67–1.75 Å
Cl ×2 at 0.7535 0.5960 0.2084; neighbours 2 Cr at 2.43 Å
O ×2 at 0.7480 0.4127 0.8747; neighbours 3 Cr at 1.80–1.95 Å
O ×2 at 0.7522 0.6503 0.7177; neighbours 1 Se at 1.71 Å, 1 Cr at 1.90 Å
O ×2 at 0.2473 0.6093 0.5337; neighbours 1 Se at 1.67 Å, 1 Cr at 1.97 Å
O ×2 at 0.4626 0.2569 0.0270; neighbours 1 Se at 1.70 Å, 1 Cr at 1.96 Å
O ×2 at 0.5485 0.0706 0.3244; neighbours 1 Se at 1.70 Å, 1 Cr at 1.91 Å
O ×2 at 0.9621 0.0750 0.3343; neighbours 1 Se at 1.75 Å, 1 Cr at 1.83 Å
O ×2 at 0.0376 0.2546 0.0228; neighbours 1 Se at 1.70 Å, 1 Cr at 1.96 Å
O ×2 at 0.7445 0.1250 0.5889; neighbours 3 Cr at 1.85–1.93 Å
Volume 211.8 Å³ per formula unit, formation energy -1.369 eV/atom

### Cr4Si2Cl2O7
Space group Pc (No. 7), 60 atoms in the conventional cell
Cell: a = 6.385 Å, b = 12.660 Å, c = 10.426 Å, β = 92.25 °
Cr ×2 at 0.5471 0.7339 0.0774; neighbours 3 O at 2.02–2.12 Å, 2 Cl at 2.40–2.79 Å
Cr ×2 at 0.1504 0.6137 0.4081; neighbours 5 O at 1.97–2.50 Å, 1 Cl at 2.59 Å
Cr ×2 at 0.8103 0.4670 0.5902; neighbours 3 O at 2.03–2.07 Å, 2 Cl at 2.57–2.65 Å
Cr ×2 at 0.1824 0.6288 0.8993; neighbours 4 O at 1.98–2.09 Å, 1 Cl at 2.69 Å
Cr ×2 at 0.2203 0.1272 0.3865; neighbours 4 O at 1.98–2.11 Å, 1 Cl at 2.68 Å
Cr ×2 at 0.5620 0.0423 0.1871; neighbours 3 O at 2.02 Å, 2 Cl at 2.42–2.92 Å
Cr ×2 at 0.2078 0.8616 0.3821; neighbours 4 O at 2.02–2.52 Å, 1 Cl at 2.58 Å
Cr ×2 at 0.8173 0.7752 0.5738; neighbours 3 O at 2.01–2.06 Å, 2 Cl at 2.45–2.80 Å
Si ×2 at 0.0558 0.2398 0.6449; neighbours 4 O at 1.60–1.65 Å
Si ×2 at 0.0657 0.0053 0.1277; neighbours 4 O at 1.61–1.63 Å
Si ×2 at 0.3198 0.5001 0.6459; neighbours 4 O at 1.60–1.66 Å
Si ×2 at 0.3254 0.7389 0.6354; neighbours 4 O at 1.60–1.66 Å
Cl ×2 at 0.8151 0.6200 0.7644; neighbours 3 Cr at 2.65–2.80 Å
Cl ×2 at 0.7489 0.3778 0.9345; neighbours 3 Cr at 2.45–2.59 Å
Cl ×2 at 0.5752 0.1298 0.7881; neighbours 3 Cr at 2.42–2.79 Å
Cl ×2 at 0.6294 0.1135 0.4520; neighbours 3 Cr at 2.40–2.92 Å
O ×2 at 0.2483 0.5001 0.2916; neighbours 1 Si at 1.60 Å, 2 Cr at 2.00–2.03 Å
O ×2 at 0.1542 0.0062 0.9842; neighbours 1 Si at 1.62 Å, 2 Cr at 2.02 Å
O ×2 at 0.8502 0.6928 0.1069; neighbours 1 Si at 1.60 Å, 2 Cr at 2.02–2.04 Å
O ×2 at 0.1286 0.2393 0.0308; neighbours 1 Si at 1.66 Å, 3 Cr at 2.06–2.27 Å
O ×2 at 0.5084 0.5781 0.1127; neighbours 1 Si at 1.61 Å, 2 Cr at 2.02 Å
O ×2 at 0.1741 0.2744 0.7777; neighbours 1 Si at 1.61 Å, 2 Cr at 1.97–2.04 Å
O ×2 at 0.3888 0.6180 0.6036; neighbours 2 Si at 1.62 Å, 1 Cr at 2.50 Å
O ×2 at 0.8618 0.0776 0.1452; neighbours 1 Si at 1.61 Å, 2 Cr at 2.02 Å
O ×2 at 0.2538 0.0394 0.2292; neighbours 1 Si at 1.63 Å, 2 Cr at 2.00–2.03 Å
O ×2 at 0.2240 0.7540 0.0290; neighbours 1 Si at 1.65 Å, 3 Cr at 2.09–2.12 Å
O ×2 at 0.1201 0.5205 0.0416; neighbours 1 Si at 1.66 Å, 3 Cr at 2.07–2.21 Å
O ×2 at 0.2550 0.7441 0.7807; neighbours 1 Si at 1.60 Å, 2 Cr at 1.98 Å
O ×2 at 0.5178 0.8149 0.6037; neighbours 1 Si at 1.60 Å, 2 Cr at 2.01 Å
O ×2 at 0.0092 0.1154 0.6698; neighbours 2 Si at 1.63 Å, 1 Cr at 2.52 Å
Volume 210.5 Å³ per formula unit, formation energy -2.299 eV/atom

### Sr5Cr3ClO12
Space group P6_3/m (No. 176), 42 atoms in the conventional cell
Cell: a = 10.062 Å, c = 7.304 Å
Sr ×6 at 0.7473 0.7513 0.2500; neighbours 6 O at 2.44–2.78 Å, 2 Cl at 3.11 Å
Sr ×4 at 0.6667 0.3333 0.9994; neighbours 9 O at 2.57–2.87 Å
Cr ×6 at 0.4050 0.3736 0.2500; neighbours 4 O at 1.69 Å
Cl ×2 at 0.0000 0.0000 0.0000; neighbours 6 Sr at 3.11 Å
O ×6 at 0.6870 0.5230 0.7500; neighbours 1 Cr at 1.70 Å, 3 Sr at 2.57–2.78 Å
O ×12 at 0.0964 0.3550 0.9367; neighbours 1 Cr at 1.69 Å, 3 Sr at 2.49–2.87 Å
O ×6 at 0.6009 0.4713 0.2500; neighbours 1 Cr at 1.71 Å, 3 Sr at 2.44–2.58 Å
Volume 320.2 Å³ per formula unit, formation energy -2.708 eV/atom

### Sr2CrClO4
Space group Pbcm (No. 57), 32 atoms in the conventional cell
Cell: a = 6.493 Å, b = 7.438 Å, c = 11.371 Å
Sr ×4 at 0.6374 0.4656 0.7500; neighbours 6 O at 2.55–2.66 Å, 2 Cl at 2.94–3.09 Å
Sr ×4 at 0.1216 0.2500 0.5000; neighbours 6 O at 2.53–2.60 Å, 2 Cl at 3.03 Å
Cr ×4 at 0.3762 0.7500 0.0000; neighbours 4 O at 1.70 Å
Cl ×4 at 0.0194 0.8222 0.2500; neighbours 4 Sr at 2.94–3.09 Å
O ×8 at 0.5359 0.7321 0.8814; neighbours 1 Cr at 1.71 Å, 3 Sr at 2.55–2.60 Å
O ×8 at 0.7837 0.0766 0.4669; neighbours 1 Cr at 1.70 Å, 3 Sr at 2.53–2.66 Å
Volume 137.3 Å³ per formula unit, formation energy -2.754 eV/atom

### RbCrCl3
Space group C2/c (No. 15), 40 atoms in the conventional cell
Cell: a = 12.039 Å, b = 6.929 Å, c = 12.503 Å, β = 94.61 °
Rb ×8 at 0.6659 0.0188 0.8698; neighbours 12 Cl at 3.29–4.21 Å
Cr ×4 at 0.5000 0.5345 0.7500; neighbours 6 Cl at 2.39–2.72 Å
Cr ×4 at 0.0000 0.0000 0.0000; neighbours 6 Cl at 2.38–2.75 Å
Cl ×8 at 0.6667 0.5154 0.9102; neighbours 2 Cr at 2.38–2.72 Å, 4 Rb at 3.29–4.18 Å
Cl ×8 at 0.5789 0.2879 0.6415; neighbours 2 Cr at 2.42 Å, 4 Rb at 3.48–4.21 Å
Cl ×8 at 0.5836 0.7725 0.6441; neighbours 2 Cr at 2.39–2.75 Å, 4 Rb at 3.38–3.92 Å
Volume 130.0 Å³ per formula unit, formation energy -1.789 eV/atom

### Rb2CrCl4
Space group P1 (No. 1), 7 atoms in the conventional cell
Cell: a = 4.545 Å, b = 7.760 Å, c = 7.768 Å, α = 115.03 °, β = 100.46 °, γ = 100.75 °
Rb ×1 at 0.5734 0.3983 0.7291; neighbours 6 Cl at 3.19–3.30 Å
Rb ×1 at 0.5778 0.7297 0.3982; neighbours 6 Cl at 3.19–3.30 Å
Cr ×1 at 0.1760 0.9801 0.9800; neighbours 4 Cl at 2.32–2.38 Å
Cl ×1 at 0.0155 0.1401 0.7949; neighbours 1 Cr at 2.37 Å, 3 Rb at 3.19–3.27 Å
Cl ×1 at 0.0203 0.7918 0.1385; neighbours 1 Cr at 2.37 Å, 3 Rb at 3.19–3.27 Å
Cl ×1 at 0.1568 0.6924 0.6913; neighbours 1 Cr at 2.38 Å, 4 Rb at 3.30 Å
Cl ×1 at 0.4803 0.2678 0.2681; neighbours 1 Cr at 2.32 Å, 2 Rb at 3.20 Å
Volume 233.2 Å³ per formula unit, formation energy -1.846 eV/atom

* * *

## Bond lengths by coordination number

| bond | neighbours | average length, median (Å) | average length, middle 80% (Å) | crystals | example |
| --- | --- | --- | --- | --- | --- |
| Cr(II)–Cl | 6 | 2.55 | 2.47–2.56 | 11 | RbCrCl3 |